# Relaxed crystal structures (computed, from a machine-learned potential, ±0.05 eV per atom)

DyRh3B2
Space group P6/mmm (No. 191), 6 atoms in the conventional cell
Cell: a = 5.371 Å, c = 3.098 Å
Dy ×1 at 0.0000 0.0000 0.5000; neighbours 2 Dy at 3.10 Å, 12 Rh at 3.10 Å, 6 B at 3.10 Å
B ×2 at 0.6667 0.3333 0.5000; neighbours 6 Rh at 2.19 Å, 3 Dy at 3.10 Å
Rh ×3 at 0.0000 0.5000 0.0000; neighbours 4 B at 2.19 Å, 6 Rh at 2.69–3.10 Å, 4 Dy at 3.10 Å
Volume 77.4 Å³ per formula unit, formation energy -4.31 eV per formula unit
Same arrangement of atoms: LuIr3B2, TbIr3B2, LuRh3B2, SmIr3B2

Na2Ti3Cl8
Space group R3m (No. 160), 39 atoms in the conventional cell
Cell: a = 6.885 Å, c = 20.224 Å
Na ×3 at 0.6667 0.3333 0.1612; neighbours 6 Cl at 2.73–2.78 Å
Na ×3 at 0.0000 0.0000 0.1587; neighbours 6 Cl at 2.70–2.79 Å
Ti ×9 at 0.0558 0.5279 0.0009; neighbours 6 Cl at 2.42–2.64 Å, 2 Ti at 2.87 Å
Cl ×9 at 0.8330 0.6661 0.0682; neighbours 2 Ti at 2.56 Å, 2 Na at 2.70–2.73 Å
Cl ×9 at 0.3312 0.1656 0.2563; neighbours 2 Ti at 2.42 Å, 2 Na at 2.78–2.79 Å
Cl ×3 at 0.3333 0.6667 0.0879; neighbours 3 Ti at 2.42 Å
Cl ×3 at 0.3333 0.6667 0.2719; neighbours 3 Ti at 2.64 Å
Volume 276.8 Å³ per formula unit, formation energy -24.18 eV per formula unit

Li4Ni2Sn3V3O16
Space group P1 (No. 1), 28 atoms in the conventional cell
Cell: a = 5.963 Å, b = 6.017 Å, c = 9.637 Å, α = 89.42 °, β = 89.10 °, γ = 60.37 °
Li ×1 at 0.3028 0.3103 0.1043; neighbours 4 O at 1.94–2.04 Å
Li ×1 at 0.0252 0.0293 0.0098; neighbours 4 O at 1.76–2.09 Å
Li ×1 at 0.0104 0.9867 0.5010; neighbours 4 O at 1.76–1.99 Å
Li ×1 at 0.6769 0.6511 0.5998; neighbours 4 O at 1.92–2.14 Å
V ×1 at 0.1947 0.1555 0.7765; neighbours 6 O at 1.77–2.03 Å
V ×1 at 0.8762 0.3157 0.3058; neighbours 6 O at 1.67–2.49 Å
V ×1 at 0.3532 0.7585 0.2600; neighbours 6 O at 1.67–2.71 Å
Ni ×1 at 0.3336 0.3568 0.5125; neighbours 6 O at 2.06–2.24 Å
Ni ×1 at 0.6698 0.6718 0.0072; neighbours 6 O at 2.07–2.29 Å
Sn ×1 at 0.1620 0.6662 0.7892; neighbours 6 O at 2.03–2.07 Å
Sn ×1 at 0.6717 0.1875 0.7945; neighbours 6 O at 2.02–2.18 Å
Sn ×1 at 0.8065 0.8427 0.2840; neighbours 6 O at 2.04–2.11 Å
O ×1 at 0.1550 0.6847 0.3944; neighbours 1 Li at 1.89 Å, 1 V at 1.93 Å, 1 Ni at 2.06 Å, 1 Sn at 2.11 Å
O ×1 at 0.4882 0.4862 0.6633; neighbours 1 Li at 1.92 Å, 2 Sn at 2.02–2.07 Å, 1 Ni at 2.08 Å
O ×1 at 0.3291 0.3303 0.9009; neighbours 1 Li at 1.97 Å, 1 V at 2.02 Å, 2 Sn at 2.04 Å
O ×1 at 0.0089 0.0077 0.6829; neighbours 1 Li at 1.76 Å, 1 V at 1.96 Å, 2 Sn at 2.04–2.06 Å
O ×1 at 0.0076 0.0026 0.1917; neighbours 1 Li at 1.76 Å, 2 V at 1.97–1.98 Å, 1 Sn at 2.06 Å
O ×1 at 0.6806 0.1700 0.3988; neighbours 1 V at 1.97 Å, 1 Li at 1.99 Å, 1 Sn at 2.05 Å, 1 Ni at 2.10 Å
O ×1 at 0.0372 0.4817 0.6639; neighbours 1 Li at 1.98 Å, 1 V at 2.02 Å, 1 Sn at 2.03 Å, 1 Ni at 2.11 Å
O ×1 at 0.4745 0.0396 0.6694; neighbours 1 V at 1.77 Å, 1 Li at 2.14 Å, 1 Sn at 2.18 Å, 1 Ni at 2.24 Å
O ×1 at 0.8393 0.8601 0.9095; neighbours 2 Sn at 2.04 Å, 1 Ni at 2.07 Å, 1 Li at 2.09 Å
O ×1 at 0.1347 0.1995 0.4072; neighbours 2 V at 1.67–2.71 Å, 1 Li at 1.97 Å, 1 Ni at 2.12 Å
O ×1 at 0.4896 0.9573 0.1643; neighbours 1 Li at 1.94 Å, 1 V at 1.96 Å, 1 Sn at 2.04 Å, 1 Ni at 2.14 Å
O ×1 at 0.9465 0.5112 0.1666; neighbours 1 Li at 1.94 Å, 1 V at 1.95 Å, 1 Sn at 2.08 Å, 1 Ni at 2.12 Å
O ×1 at 0.6412 0.6565 0.3896; neighbours 2 V at 1.97–1.99 Å, 1 Li at 2.04 Å, 1 Sn at 2.07 Å
O ×1 at 0.3250 0.8493 0.8934; neighbours 1 Li at 1.92 Å, 1 V at 1.96 Å, 1 Sn at 2.07 Å, 1 Ni at 2.11 Å
O ×1 at 0.4891 0.5042 0.1561; neighbours 2 V at 1.67–2.49 Å, 1 Li at 2.04 Å, 1 Ni at 2.29 Å
O ×1 at 0.8702 0.3274 0.8955; neighbours 1 Li at 1.91 Å, 1 Sn at 2.02 Å, 1 V at 2.03 Å, 1 Ni at 2.11 Å
Volume 300.6 Å³ per formula unit, formation energy -58.44 eV per formula unit